# Relaxed crystal structures (calculated, machine-learned potential, ±0.03 eV per atom)

AgO
Space group C2/c (No. 15), 8 atoms in the conventional cell
Cell: a = 5.226 Å, b = 3.658 Å, c = 5.565 Å, β = 100.69 °
Ag ×4 at 0.7500 0.2500 0.5000
O ×4 at 0.5000 0.4130 0.7500
Volume 26.1 Å³ per formula unit, formation energy −0.06 eV per formula unit

Ag2O
Space group P-3m1 (No. 164), 3 atoms in the conventional cell
Cell: a = 3.145 Å, c = 4.885 Å
Ag ×2 at 0.6667 0.3333 0.2879
O ×1 at 0.0000 0.0000 0.0000
Volume 41.8 Å³ per formula unit, formation energy 0.07 eV per formula unit